Crystal structures (computed, ±0.03 eV per atom)

### Tl3S2O9
Space group P1 (No. 1), 28 atoms in the conventional cell
Cell: a = 7.033 Å, b = 7.428 Å, c = 9.247 Å, α = 103.22 °, β = 101.62 °, γ = 112.56 °
Tl ×1 at 0.1779 0.8841 0.7451; neighbours 8 O at 2.67–3.05 Å
Tl ×1 at 0.9181 0.1045 0.2505; neighbours 6 O at 2.09–3.02 Å
Tl ×1 at 0.5796 0.3224 0.5792; neighbours 7 O at 2.60–3.06 Å
Tl ×1 at 0.4736 0.7587 0.4123; neighbours 7 O at 2.69–3.11 Å
Tl ×1 at 0.9968 0.4926 0.9962; neighbours 6 O at 1.99–2.64 Å
Tl ×1 at 0.4961 0.4919 0.9929; neighbours 6 O at 2.00–2.51 Å
S ×1 at 0.3477 0.0746 0.1630; neighbours 4 O at 1.46–1.51 Å
S ×1 at 0.6984 0.9274 0.8744; neighbours 4 O at 1.44–1.58 Å
S ×1 at 0.9254 0.6966 0.3425; neighbours 4 O at 1.45–1.55 Å
S ×1 at 0.1145 0.3574 0.6248; neighbours 4 O at 1.45–1.54 Å
O ×1 at 0.5414 0.0718 0.2593; neighbours 1 S at 1.48 Å, 3 Tl at 2.59–3.01 Å
O ×1 at 0.8154 0.8198 0.8188; neighbours 1 S at 1.44 Å, 1 Tl at 2.67 Å
O ×1 at 0.9314 0.5131 0.2425; neighbours 1 S at 1.48 Å, 2 Tl at 2.40–3.02 Å
O ×1 at 0.2353 0.2786 0.7204; neighbours 1 S at 1.47 Å, 3 Tl at 2.51–2.92 Å
O ×1 at 0.8050 0.6375 0.4480; neighbours 1 S at 1.45 Å, 3 Tl at 2.79–2.98 Å
O ×1 at 0.9300 0.1706 0.4881; neighbours 1 S at 1.54 Å, 1 Tl at 2.12 Å
O ×1 at 0.4071 0.1749 0.0486; neighbours 1 S at 1.47 Å, 2 Tl at 2.40–2.81 Å
O ×1 at 0.8612 0.1225 0.0248; neighbours 1 S at 1.58 Å, 2 Tl at 2.09–2.64 Å
O ×1 at 0.1666 0.8674 0.0826; neighbours 1 S at 1.46 Å, 1 Tl at 2.42 Å
O ×1 at 0.5277 0.8015 0.9292; neighbours 1 S at 1.47 Å, 2 Tl at 2.44–3.05 Å
O ×1 at 0.1407 0.8686 0.4220; neighbours 1 S at 1.45 Å, 2 Tl at 2.77–2.92 Å
O ×1 at 0.2483 0.4968 0.5593; neighbours 1 S at 1.45 Å, 2 Tl at 2.80–3.06 Å
O ×1 at 0.2730 0.1979 0.2721; neighbours 1 S at 1.51 Å, 2 Tl at 2.27–2.89 Å
O ×1 at 0.6207 0.0158 0.7659; neighbours 1 S at 1.45 Å, 2 Tl at 2.83–3.11 Å
O ×1 at 0.7977 0.7667 0.2293; neighbours 1 S at 1.55 Å, 3 Tl at 2.26–3.09 Å
O ×1 at 0.0094 0.4506 0.7189; neighbours 1 S at 1.47 Å, 3 Tl at 2.54–2.90 Å
O ×1 at 0.6980 0.4404 0.8836; neighbours 3 Tl at 1.99–2.60 Å
O ×1 at 0.2908 0.5283 0.1057; neighbours 3 Tl at 2.00–2.69 Å
Volume 205.6 Å³ per formula unit, formation energy -17.92 eV per formula unit

### CeSe2
Space group P1 (No. 1), 24 atoms in the conventional cell
Cell: a = 7.752 Å, b = 7.824 Å, c = 11.158 Å, α = 96.70 °, β = 94.81 °, γ = 91.08 °
Ce ×1 at 0.2617 0.8629 0.4143; neighbours 8 Se at 2.91–3.67 Å
Ce ×1 at 0.7268 0.7659 0.6168; neighbours 8 Se at 2.94–3.34 Å
Ce ×1 at 0.1925 0.3242 0.6391; neighbours 8 Se at 2.92–3.20 Å
Ce ×1 at 0.6879 0.2217 0.4607; neighbours 8 Se at 2.99–3.24 Å
Ce ×1 at 0.2926 0.3616 0.1224; neighbours 8 Se at 2.91–3.21 Å
Ce ×1 at 0.8058 0.2672 0.9118; neighbours 8 Se at 2.86–4.00 Å
Ce ×1 at 0.2193 0.8646 0.9411; neighbours 7 Se at 2.85–3.41 Å
Ce ×1 at 0.7990 0.8082 0.1248; neighbours 8 Se at 2.92–4.03 Å
Se ×1 at 0.4258 0.5172 0.4936; neighbours 1 Se at 2.47 Å, 4 Ce at 3.02–3.20 Å
Se ×1 at 0.2996 0.2575 0.3668; neighbours 2 Se at 2.47–2.82 Å, 4 Ce at 2.93–3.20 Å
Se ×1 at 0.1788 0.2050 0.8777; neighbours 4 Ce at 2.85–2.99 Å
Se ×1 at 0.0361 0.5705 0.0068; neighbours 4 Ce at 2.88–2.98 Å
Se ×1 at 0.6137 0.8552 0.3429; neighbours 4 Ce at 2.91–3.27 Å
Se ×1 at 0.4792 0.0551 0.6353; neighbours 5 Ce at 2.99–4.00 Å
Se ×1 at 0.1279 0.0175 0.1860; neighbours 1 Se at 2.82 Å, 4 Ce at 2.99–3.14 Å
Se ×1 at 0.8491 0.8917 0.8692; neighbours 4 Ce at 2.93–3.05 Å
Se ×1 at 0.9563 0.5244 0.4723; neighbours 1 Se at 2.42 Å, 4 Ce at 3.04–3.67 Å
Se ×1 at 0.9832 0.0146 0.5480; neighbours 4 Ce at 2.92–2.99 Å
Se ×1 at 0.5568 0.0905 0.0540; neighbours 1 Se at 2.39 Å, 4 Ce at 3.01–3.21 Å
Se ×1 at 0.5267 0.5645 0.9772; neighbours 1 Se at 2.39 Å, 4 Ce at 3.06–3.41 Å
Se ×1 at 0.0307 0.5811 0.2745; neighbours 1 Se at 2.42 Å, 3 Ce at 3.01–3.16 Å
Se ×1 at 0.8293 0.4283 0.6963; neighbours 4 Ce at 2.86–3.04 Å
Se ×1 at 0.4211 0.6301 0.7807; neighbours 1 Se at 2.39 Å, 3 Ce at 2.97–3.34 Å
Se ×1 at 0.7002 0.3207 0.1878; neighbours 1 Se at 2.39 Å, 4 Ce at 3.21–4.03 Å
Volume 83.7 Å³ per formula unit, formation energy -5.34 eV per formula unit


Crystal structures (±5 kJ/mol per atom)

XeOsO3F8
Space group P4_2/n (No. 86), 104 atoms in the conventional cell, origin choice 2
Cell: a = 16.823 Å, c = 5.252 Å
Os ×8 at 0.0797 0.8016 0.9608
Xe ×8 at 0.9333 0.6547 0.0252
O ×8 at 0.1711 0.7805 0.0781
O ×8 at 0.0986 0.8305 0.6579
O ×8 at 0.0559 0.8880 0.1071
F ×8 at 0.0320 0.7406 0.2516
F ×8 at 0.9974 0.5847 0.2097
F ×8 at 0.8435 0.6937 0.8593
F ×8 at 0.8867 0.6927 0.3245
F ×8 at 0.9628 0.7908 0.8754
F ×8 at 0.0667 0.6905 0.8347
F ×8 at 0.9494 0.5910 0.7392
F ×8 at 0.8630 0.5751 0.0921
Volume 185.8 Å³ per formula unit, formation energy -1012 kJ/mol

---

WO3
Space group P2_1 (No. 4), 40 atoms in the conventional cell
Cell: a = 3.911 Å, b = 12.084 Å, c = 12.037 Å, β = 90.04 °
W ×2 at 0.4216 0.5043 0.7590
W ×2 at 0.5645 0.5855 0.0452
W ×2 at 0.5679 0.4339 0.4581
W ×2 at 0.4329 0.7167 0.3323
W ×2 at 0.4340 0.3010 0.1782
O ×2 at 0.9765 0.4970 0.7511
O ×2 at 0.0099 0.5746 0.0425
O ×2 at 0.0134 0.4231 0.4564
O ×2 at 0.9869 0.7058 0.3279
O ×2 at 0.9883 0.2911 0.1744
O ×2 at 0.4848 0.7836 0.4653
O ×2 at 0.4880 0.2099 0.0396
O ×2 at 0.4986 0.8423 0.2532
O ×2 at 0.5137 0.1520 0.2472
O ×2 at 0.4998 0.4913 0.5955
O ×2 at 0.4853 0.4973 0.9077
O ×2 at 0.4997 0.6411 0.1812
O ×2 at 0.4910 0.3535 0.3198
O ×2 at 0.5113 0.5656 0.3878
O ×2 at 0.4974 0.4304 0.1086
Volume 56.9 Å³ per formula unit, formation energy -843 kJ/mol

---

Co4Ta2O9
Space group Pbcn (No. 60), 60 atoms in the conventional cell
Cell: a = 8.853 Å, b = 5.144 Å, c = 14.288 Å
Ta ×8 at 0.5201 0.9981 0.8559
Co ×8 at 0.8360 0.9995 0.6927
Co ×8 at 0.1644 0.0032 0.5008
O ×8 at 0.6451 0.1442 0.2503
O ×8 at 0.6659 0.1615 0.9264
O ×8 at 0.9936 0.1675 0.5865
O ×8 at 0.6644 0.1707 0.5957
O ×4 at 0.0000 0.2161 0.2500
Volume 162.7 Å³ per formula unit, formation energy -3068 kJ/mol

---

Sr3Au2N4
Space group Pnna (No. 52), 36 atoms in the conventional cell
Cell: a = 6.705 Å, b = 10.718 Å, c = 11.160 Å
Sr ×8 at 0.6259 0.6411 0.4411
Sr ×4 at 0.7500 0.0000 0.3224
Au ×4 at 0.7500 0.0000 0.8326
Au ×4 at 0.4971 0.7500 0.7500
N ×8 at 0.0460 0.8009 0.7271
N ×8 at 0.4700 0.9158 0.8497
Volume 200.5 Å³ per formula unit, formation energy -119 kJ/mol